Relaxed crystal structures (computed, from a machine-learned potential, ±3 kJ/mol per atom)

Li2CuPO4
Space group Pnma (No. 62), 32 atoms in the conventional cell
Cell: a = 10.382 Å, b = 6.210 Å, c = 5.053 Å
Li ×8 at 0.6609 0.0017 0.8045; neighbours 4 O at 1.92–2.00 Å
Cu ×4 at 0.5995 0.7500 0.2441; neighbours 4 O at 1.99–2.44 Å
P ×4 at 0.0901 0.2500 0.1907; neighbours 4 O at 1.53–1.55 Å
O ×4 at 0.5518 0.7500 0.7710; neighbours 1 P at 1.53 Å, 2 Li at 1.94 Å, 1 Cu at 2.44 Å
O ×4 at 0.8991 0.7500 0.1132; neighbours 1 P at 1.54 Å, 2 Li at 1.92 Å, 1 Cu at 2.20 Å
O ×8 at 0.3395 0.9492 0.8041; neighbours 1 P at 1.55 Å, 2 Li at 1.96–2.00 Å, 1 Cu at 1.99 Å
Volume 81.5 Å³ per formula unit, formation energy −1753 kJ/mol

---

Li2CuPO4
Space group Pnma (No. 62), 32 atoms in the conventional cell
Cell: a = 10.439 Å, b = 6.192 Å, c = 4.994 Å
Li ×8 at 0.9083 0.9986 0.6844; neighbours 4 O at 1.92–1.97 Å
Cu ×4 at 0.6528 0.2500 0.6788; neighbours 4 O at 2.04–2.28 Å
P ×4 at 0.8407 0.2500 0.1789; neighbours 4 O at 1.53 Å
O ×8 at 0.9081 0.0490 0.2951; neighbours 1 P at 1.54 Å, 2 Li at 1.94–1.97 Å, 1 Cu at 2.04 Å
O ×4 at 0.8504 0.2500 0.8726; neighbours 1 P at 1.53 Å, 2 Li at 1.92 Å, 1 Cu at 2.28 Å
O ×4 at 0.1986 0.2500 0.2366; neighbours 1 P at 1.54 Å, 2 Li at 1.94 Å, 1 Cu at 2.13 Å
Volume 80.7 Å³ per formula unit, formation energy −1756 kJ/mol

---

LiCu4P3O12
Space group Cc (No. 9), 80 atoms in the conventional cell
Cell: a = 11.207 Å, b = 13.247 Å, c = 6.132 Å, β = 116.58 °
Li ×4 at 0.0002 0.9943 0.2501; neighbours 4 O at 2.00–2.23 Å
Cu ×4 at 0.2968 0.3464 0.3784; neighbours 5 O at 1.87–2.20 Å
Cu ×4 at 0.0010 0.7358 0.2492; neighbours 6 O at 1.95–2.41 Å
Cu ×4 at 0.0011 0.5001 0.4987; neighbours 4 O at 1.99–2.05 Å
Cu ×4 at 0.7050 0.3466 0.1196; neighbours 5 O at 1.87–2.19 Å
P ×4 at 0.2773 0.6024 0.3622; neighbours 4 O at 1.52–1.56 Å
P ×4 at 0.0010 0.3107 0.2490; neighbours 4 O at 1.54 Å
P ×4 at 0.7248 0.6025 0.1358; neighbours 4 O at 1.52–1.56 Å
O ×4 at 0.2953 0.6705 0.1804; neighbours 1 P at 1.52 Å, 1 Cu at 1.87 Å
O ×4 at 0.3579 0.5053 0.4054; neighbours 1 P at 1.53 Å, 2 Li at 2.00–2.20 Å, 1 Cu at 2.20 Å
O ×4 at 0.6672 0.3368 0.3938; neighbours 1 P at 1.55 Å, 2 Cu at 1.91–2.14 Å
O ×4 at 0.1258 0.5836 0.2779; neighbours 1 P at 1.56 Å, 2 Cu at 1.99–2.41 Å
O ×4 at 0.1029 0.3842 0.2291; neighbours 1 P at 1.55 Å, 2 Cu at 2.01–2.05 Å
O ×4 at 0.9563 0.2448 0.0196; neighbours 1 P at 1.54 Å, 2 Cu at 1.95–2.01 Å
O ×4 at 0.0457 0.2449 0.4785; neighbours 1 P at 1.54 Å, 2 Cu at 1.95–2.01 Å
O ×4 at 0.8992 0.3844 0.2686; neighbours 1 P at 1.55 Å, 2 Cu at 2.01–2.05 Å
O ×4 at 0.8763 0.5840 0.2199; neighbours 1 P at 1.56 Å, 2 Cu at 1.99–2.41 Å
O ×4 at 0.3347 0.3369 0.1042; neighbours 1 P at 1.55 Å, 2 Cu at 1.91–2.14 Å
O ×4 at 0.6444 0.5052 0.0927; neighbours 1 P at 1.53 Å, 2 Li at 2.00–2.23 Å, 1 Cu at 2.19 Å
O ×4 at 0.7067 0.6704 0.3177; neighbours 1 P at 1.52 Å, 1 Cu at 1.87 Å
Volume 203.6 Å³ per formula unit, formation energy −3627 kJ/mol

---

Li2CuPO4
Space group P1 (No. 1), 16 atoms in the conventional cell
Cell: a = 4.981 Å, b = 5.233 Å, c = 6.180 Å, α = 88.92 °, β = 89.66 °, γ = 89.55 °
Li ×1 at 0.5068 0.1587 0.9989; neighbours 4 O at 2.00–2.06 Å
Li ×1 at 0.0017 0.3267 0.2471; neighbours 4 O at 1.88–1.96 Å
Li ×1 at 0.5096 0.6734 0.2533; neighbours 4 O at 1.96–1.99 Å
Li ×1 at 0.5144 0.6767 0.7502; neighbours 4 O at 1.94–1.98 Å
Cu ×1 at 0.0025 0.8004 0.5067; neighbours 4 O at 2.03–2.22 Å
Cu ×1 at 0.9861 0.3452 0.7376; neighbours 4 O at 2.03–2.18 Å
P ×1 at 0.0090 0.8313 0.0081; neighbours 4 O at 1.53 Å
P ×1 at 0.4966 0.1756 0.4932; neighbours 4 O at 1.53–1.55 Å
O ×1 at 0.1093 0.1075 0.0136; neighbours 1 P at 1.53 Å, 2 Li at 1.93–2.00 Å, 1 Cu at 2.18 Å
O ×1 at 0.7005 0.8220 0.0007; neighbours 1 P at 1.54 Å, 3 Li at 1.97–2.00 Å
O ×1 at 0.1141 0.6794 0.2070; neighbours 1 P at 1.54 Å, 2 Li at 1.94–1.99 Å, 1 Cu at 2.04 Å
O ×1 at 0.6117 0.3135 0.2911; neighbours 1 P at 1.54 Å, 3 Li at 1.96–2.06 Å
O ×1 at 0.1891 0.1843 0.4841; neighbours 1 P at 1.53 Å, 1 Li at 1.88 Å, 2 Cu at 2.05–2.22 Å
O ×1 at 0.5899 0.8938 0.4984; neighbours 1 P at 1.54 Å, 2 Li at 1.95–1.97 Å, 1 Cu at 2.11 Å
O ×1 at 0.5834 0.3098 0.7028; neighbours 1 P at 1.55 Å, 2 Li at 1.97–2.02 Å, 1 Cu at 2.03 Å
O ×1 at 0.1326 0.7019 0.8073; neighbours 1 P at 1.55 Å, 1 Li at 1.94 Å, 2 Cu at 2.03–2.06 Å
Volume 80.5 Å³ per formula unit, formation energy −1750 kJ/mol

---

LiCu2PO4
Space group Pm (No. 6), 16 atoms in the conventional cell
Cell: a = 5.124 Å, b = 6.244 Å, c = 5.288 Å, β = 90.44 °
Li ×2 at 0.4862 0.2525 0.6761; neighbours 4 O at 1.97–2.00 Å
Cu ×1 at 0.4942 0.5000 0.1942; neighbours 4 O at 2.02–2.34 Å
Cu ×2 at 0.0152 0.2277 0.3533; neighbours 4 O at 2.05–2.20 Å
Cu ×1 at 0.9964 0.0000 0.7807; neighbours 4 O at 2.04–2.21 Å
P ×1 at 0.9879 0.5000 0.8306; neighbours 4 O at 1.53–1.55 Å
P ×1 at 0.5061 0.0000 0.1623; neighbours 4 O at 1.53–1.55 Å
O ×1 at 0.9107 0.5000 0.1101; neighbours 1 P at 1.53 Å, 3 Cu at 2.18 Å
O ×1 at 0.2856 0.5000 0.7983; neighbours 1 P at 1.54 Å, 2 Li at 1.97 Å, 1 Cu at 2.34 Å
O ×2 at 0.8644 0.3015 0.7001; neighbours 1 P at 1.55 Å, 1 Li at 1.97 Å, 2 Cu at 2.04 Å
O ×2 at 0.4130 0.1997 0.3102; neighbours 1 P at 1.55 Å, 1 Li at 2.00 Å, 2 Cu at 2.02–2.06 Å
O ×1 at 0.8045 0.0000 0.1541; neighbours 1 P at 1.53 Å, 3 Cu at 2.07–2.21 Å
O ×1 at 0.3994 0.0000 0.8902; neighbours 1 P at 1.54 Å, 2 Li at 1.99 Å, 1 Cu at 2.14 Å
Volume 84.6 Å³ per formula unit, formation energy −1415 kJ/mol

---

LiCuPO4
Space group Pna2_1 (No. 33), 28 atoms in the conventional cell
Cell: a = 9.769 Å, b = 5.400 Å, c = 7.381 Å
Li ×4 at 0.3560 0.2906 0.8218; neighbours 4 O at 1.92–1.95 Å
Cu ×4 at 0.6214 0.9421 0.9310; neighbours 4 O at 1.89–1.97 Å
P ×4 at 0.5986 0.2296 0.5651; neighbours 4 O at 1.52–1.55 Å
O ×4 at 0.4486 0.3156 0.5916; neighbours 1 P at 1.55 Å, 1 Li at 1.93 Å, 1 Cu at 1.95 Å
O ×4 at 0.5773 0.0007 0.4418; neighbours 1 P at 1.55 Å, 1 Li at 1.92 Å, 1 Cu at 1.97 Å
O ×4 at 0.8155 0.9279 0.9719; neighbours 1 P at 1.52 Å, 1 Cu at 1.92 Å, 1 Li at 1.92 Å
O ×4 at 0.8334 0.6705 0.2458; neighbours 1 P at 1.52 Å, 1 Cu at 1.89 Å, 1 Li at 1.95 Å
Volume 97.3 Å³ per formula unit, formation energy −1428 kJ/mol

---

LiCuPO4
Space group Pc (No. 7), 28 atoms in the conventional cell
Cell: a = 8.674 Å, b = 4.800 Å, c = 8.383 Å, β = 110.17 °
Li ×2 at 0.9968 0.1512 0.1154; neighbours 4 O at 1.91–2.00 Å
Li ×2 at 0.4972 0.6725 0.2523; neighbours 4 O at 1.90–1.99 Å
Cu ×2 at 0.2321 0.3500 0.9795; neighbours 4 O at 1.90–2.00 Å
Cu ×2 at 0.7385 0.1803 0.3438; neighbours 4 O at 1.90–2.01 Å
P ×2 at 0.8677 0.6753 0.2327; neighbours 4 O at 1.53 Å
P ×2 at 0.3662 0.1778 0.3596; neighbours 4 O at 1.53 Å
O ×2 at 0.8907 0.7869 0.0714; neighbours 1 P at 1.53 Å, 1 Cu at 1.92 Å, 1 Li at 1.95 Å
O ×2 at 0.3550 0.6876 0.0221; neighbours 1 P at 1.54 Å, 1 Li at 1.90 Å, 1 Cu at 1.90 Å
O ×2 at 0.8633 0.3549 0.2230; neighbours 1 P at 1.54 Å, 1 Cu at 1.91 Å, 1 Li at 1.96 Å
O ×2 at 0.7100 0.7874 0.2538; neighbours 1 P at 1.54 Å, 1 Li at 1.92 Å, 1 Cu at 2.01 Å
O ×2 at 0.2183 0.2824 0.2095; neighbours 1 P at 1.54 Å, 1 Li at 1.91 Å, 1 Cu at 2.00 Å
O ×2 at 0.5216 0.2776 0.3287; neighbours 1 P at 1.53 Å, 1 Cu at 1.90 Å, 1 Li at 1.99 Å
O ×2 at 0.3696 0.8602 0.3761; neighbours 1 P at 1.53 Å, 1 Cu at 1.98 Å, 1 Li at 1.98 Å
O ×2 at 0.0118 0.7834 0.3858; neighbours 1 P at 1.54 Å, 1 Cu at 1.91 Å, 1 Li at 2.00 Å
Volume 81.9 Å³ per formula unit, formation energy −1425 kJ/mol

---

Li14Cu9P16O56
Space group P-1 (No. 2), 95 atoms in the conventional cell
Cell: a = 9.284 Å, b = 10.902 Å, c = 12.117 Å, α = 63.92 °, β = 69.71 °, γ = 73.55 °
Li ×2 at 0.9358 0.8923 0.5608; neighbours 5 O at 2.06–2.39 Å
Li ×2 at 0.6331 0.9874 0.4425; neighbours 5 O at 1.88–2.46 Å
Li ×2 at 0.0414 0.6186 0.9051; neighbours 4 O at 1.91–2.09 Å
Li ×2 at 0.3242 0.9318 0.0910; neighbours 4 O at 1.94–2.32 Å
Li ×2 at 0.5691 0.6072 0.3700; neighbours 4 O at 1.91–2.06 Å
Li ×2 at 0.3554 0.4643 0.8330; neighbours 5 O at 1.94–2.34 Å
Li ×2 at 0.8701 0.4838 0.3201; neighbours 5 O at 1.93–2.29 Å
Cu ×2 at 0.7018 0.7863 0.9164; neighbours 5 O at 1.93–2.19 Å
Cu ×2 at 0.5709 0.7615 0.7091; neighbours 5 O at 1.92–2.27 Å
Cu ×2 at 0.2058 0.7724 0.4321; neighbours 5 O at 1.90–2.26 Å
Cu ×1 at 0.0000 0.0000 0.0000; neighbours 4 O at 1.94–1.97 Å
Cu ×2 at 0.9263 0.2681 0.7808; neighbours 6 O at 1.95–2.39 Å
P ×2 at 0.9841 0.9369 0.7691; neighbours 4 O at 1.51–1.60 Å
P ×2 at 0.3834 0.6976 0.0046; neighbours 4 O at 1.50–1.60 Å
P ×2 at 0.4798 0.9233 0.2911; neighbours 4 O at 1.51–1.62 Å
P ×2 at 0.7992 0.5327 0.8720; neighbours 4 O at 1.49–1.59 Å
P ×2 at 0.2494 0.7806 0.6652; neighbours 4 O at 1.50–1.64 Å
P ×2 at 0.8647 0.7044 0.5023; neighbours 4 O at 1.50–1.59 Å
P ×2 at 0.7541 0.8049 0.1435; neighbours 4 O at 1.50–1.59 Å
P ×2 at 0.6926 0.4671 0.6093; neighbours 4 O at 1.49–1.58 Å
O ×2 at 0.5992 0.9971 0.8159; neighbours 1 P at 1.51 Å, 1 Li at 2.00 Å, 1 Cu at 2.19 Å
O ×2 at 0.9206 0.8009 0.8439; neighbours 1 P at 1.52 Å, 1 Cu at 1.94 Å, 1 Li at 1.94 Å
O ×2 at 0.5299 0.9966 0.6315; neighbours 1 P at 1.51 Å, 2 Li at 1.94–2.19 Å, 1 Cu at 2.27 Å
O ×2 at 0.1681 0.8882 0.7381; neighbours 2 P at 1.60–1.64 Å, 1 Li at 2.46 Å
O ×2 at 0.7330 0.6857 0.8012; neighbours 1 P at 1.56 Å, 2 Cu at 1.96–2.03 Å
O ×2 at 0.8406 0.5268 0.9849; neighbours 1 P at 1.52 Å, 3 Li at 1.91–2.34 Å
O ×2 at 0.7359 0.8161 0.5352; neighbours 1 P at 1.53 Å, 2 Li at 1.88–2.39 Å, 1 Cu at 2.08 Å
O ×2 at 0.0045 0.7011 0.5422; neighbours 1 P at 1.52 Å, 1 Cu at 2.02 Å, 2 Li at 2.09–2.29 Å
O ×2 at 0.4062 0.7310 0.8662; neighbours 1 P at 1.50 Å, 1 Cu at 1.95 Å
O ×2 at 0.4172 0.7990 0.6208; neighbours 1 P at 1.50 Å, 1 Cu at 1.92 Å, 1 Li at 2.07 Å
O ×2 at 0.6646 0.8902 0.2321; neighbours 2 P at 1.59–1.62 Å
O ×2 at 0.0618 0.9810 0.3548; neighbours 1 P at 1.51 Å, 2 Li at 2.06–2.24 Å, 1 Cu at 2.26 Å
O ×2 at 0.1762 0.8495 0.5532; neighbours 1 P at 1.52 Å, 1 Cu at 1.90 Å, 1 Li at 2.12 Å
O ×2 at 0.8990 0.7116 0.3694; neighbours 1 P at 1.50 Å, 1 Cu at 1.95 Å
O ×2 at 0.4301 0.7806 0.3683; neighbours 1 P at 1.53 Å, 1 Li at 1.96 Å, 1 Cu at 1.97 Å
O ×2 at 0.9247 0.8248 0.1063; neighbours 1 P at 1.54 Å, 2 Cu at 1.94–2.03 Å
O ×2 at 0.9306 0.4671 0.7921; neighbours 1 P at 1.49 Å, 1 Li at 1.93 Å, 1 Cu at 2.25 Å
O ×2 at 0.6525 0.4580 0.9179; neighbours 2 P at 1.59 Å
O ×2 at 0.2095 0.6383 0.7502; neighbours 1 P at 1.50 Å, 3 Li at 1.95–2.24 Å
O ×2 at 0.0547 0.9764 0.1518; neighbours 1 P at 1.52 Å, 2 Cu at 1.97–2.39 Å, 1 Li at 2.32 Å
O ×2 at 0.6875 0.8776 0.0287; neighbours 1 P at 1.51 Å, 1 Li at 1.94 Å, 1 Cu at 1.96 Å
O ×2 at 0.7988 0.5646 0.5989; neighbours 2 P at 1.58 Å
O ×2 at 0.5312 0.4952 0.6849; neighbours 1 P at 1.49 Å, 2 Li at 1.94–2.06 Å
O ×2 at 0.7342 0.6555 0.2134; neighbours 1 P at 1.50 Å, 3 Li at 1.95–2.11 Å
O ×2 at 0.4708 0.3073 0.9625; neighbours 1 P at 1.52 Å, 1 Cu at 1.93 Å, 1 Li at 2.07 Å
O ×2 at 0.7539 0.2101 0.9417; neighbours 1 P at 1.53 Å, 1 Cu at 2.02 Å, 1 Li at 2.11 Å
O ×2 at 0.2232 0.6793 0.3212; neighbours 1 P at 1.56 Å, 2 Cu at 1.95–1.97 Å
O ×2 at 0.3006 0.5191 0.5219; neighbours 1 P at 1.51 Å, 2 Li at 1.91–2.01 Å
Volume 1020.7 Å³ per formula unit, formation energy −20751 kJ/mol

Relaxed crystal structures (±0.7 kcal/mol per atom)

LiCuPO4
Space group Fdd2 (No. 43), 56 atoms in the conventional cell
Cell: a = 5.503 Å, b = 10.777 Å, c = 9.426 Å
Li ×8 at 0.2500 0.7500 0.8167; neighbours 6 O at 2.01–2.34 Å
Cu ×8 at 0.5000 0.5000 0.7182; neighbours 4 O at 1.89–2.02 Å
P ×8 at 0.2500 0.7500 0.1173; neighbours 4 O at 1.53 Å
O ×16 at 0.6462 0.4169 0.4677; neighbours 1 P at 1.53 Å, 1 Cu at 1.89 Å, 1 Li at 2.34 Å
O ×16 at 0.3278 0.4271 0.2688; neighbours 1 P at 1.54 Å, 2 Li at 2.01–2.27 Å, 1 Cu at 2.02 Å
Volume 69.9 Å³ per formula unit, formation energy -344 kcal/mol

LiCu2PO4
Space group P1 (No. 1), 16 atoms in the conventional cell
Cell: a = 5.050 Å, b = 5.508 Å, c = 6.160 Å, α = 88.59 °, β = 89.23 °, γ = 88.84 °
Li ×1 at 0.4954 0.1536 0.0001; neighbours 4 O at 1.93–2.09 Å
Li ×1 at 0.9989 0.3228 0.2471; neighbours 4 O at 1.94–2.04 Å
Cu ×1 at 0.5002 0.6682 0.2766; neighbours 4 O at 2.03–2.19 Å
Cu ×1 at 0.0435 0.7713 0.5063; neighbours 4 O at 1.93–2.40 Å
Cu ×1 at 0.5404 0.6568 0.7180; neighbours 4 O at 1.98–2.24 Å
Cu ×1 at 0.9930 0.3551 0.7398; neighbours 4 O at 2.07–2.26 Å
P ×1 at 0.9948 0.8411 0.0075; neighbours 4 O at 1.53–1.55 Å
P ×1 at 0.4971 0.1812 0.4946; neighbours 4 O at 1.53–1.56 Å
O ×1 at 0.1063 0.0977 0.0155; neighbours 1 P at 1.53 Å, 2 Li at 1.98–2.00 Å, 1 Cu at 2.26 Å
O ×1 at 0.6917 0.8492 0.9971; neighbours 1 P at 1.53 Å, 1 Li at 1.93 Å, 2 Cu at 2.19 Å
O ×1 at 0.0821 0.6815 0.2058; neighbours 1 P at 1.55 Å, 2 Cu at 1.93–2.16 Å, 1 Li at 2.04 Å
O ×1 at 0.6085 0.3116 0.2888; neighbours 1 P at 1.55 Å, 2 Li at 1.99–2.09 Å, 1 Cu at 2.03 Å
O ×1 at 0.1938 0.1828 0.4895; neighbours 1 P at 1.53 Å, 1 Li at 1.94 Å, 2 Cu at 2.07–2.40 Å
O ×1 at 0.6132 0.9218 0.4956; neighbours 1 P at 1.53 Å, 3 Cu at 2.01–2.31 Å
O ×1 at 0.5856 0.2991 0.7082; neighbours 1 P at 1.56 Å, 2 Cu at 1.98–2.10 Å, 1 Li at 2.00 Å
O ×1 at 0.1129 0.7064 0.8097; neighbours 1 P at 1.55 Å, 3 Cu at 1.93–2.24 Å
Volume 85.6 Å³ per formula unit, formation energy -338 kcal/mol

LiCuP2O6
Space group C2/c (No. 15), 40 atoms in the conventional cell
Cell: a = 10.102 Å, b = 10.484 Å, c = 4.713 Å, β = 110.67 °
Li ×4 at 0.5000 0.2698 0.7500; neighbours 4 O at 1.86–2.02 Å
Cu ×4 at 0.5000 0.3955 0.2500; neighbours 2 O at 1.91 Å
P ×8 at 0.2882 0.0859 0.2609; neighbours 4 O at 1.47–1.60 Å
O ×8 at 0.6708 0.0344 0.5152; neighbours 2 P at 1.59 Å
O ×8 at 0.6202 0.1947 0.1035; neighbours 1 P at 1.47 Å, 1 Li at 1.86 Å
O ×8 at 0.1307 0.1042 0.1577; neighbours 1 P at 1.50 Å, 1 Cu at 1.91 Å, 1 Li at 2.02 Å
Volume 116.7 Å³ per formula unit, formation energy -509 kcal/mol